Crystal structures (computed, ±0.05 eV/atom)

MoWTeSeS2
Space group P3m1 (No. 156), 12 atoms in the conventional cell
Cell: a = 3.265 Å, c = 34.468 Å
Te ×1 at 0.0000 0.0000 0.0397; neighbours 3 Mo at 2.67 Å, 6 Te at 3.26 Å
Te ×1 at 0.0000 0.0000 0.1499; neighbours 3 Mo at 2.68 Å, 6 Te at 3.26 Å
Mo ×1 at 0.6667 0.3333 0.0948; neighbours 6 Te at 2.67 Å, 6 Mo at 3.26 Å
Mo ×1 at 0.0000 0.0000 0.2871; neighbours 6 S at 2.43 Å
W ×1 at 0.6667 0.3333 0.4691; neighbours 6 Se at 2.52 Å
W ×1 at 0.0000 0.0000 0.6520; neighbours 6 S at 2.43 Å
Se ×1 at 0.0000 0.0000 0.4205; neighbours 3 W at 2.52 Å
Se ×1 at 0.0000 0.0000 0.5177; neighbours 3 W at 2.52 Å
S ×1 at 0.6667 0.3333 0.3314; neighbours 3 Mo at 2.43 Å
S ×1 at 0.6667 0.3333 0.6964; neighbours 3 W at 2.43 Å
S ×1 at 0.6667 0.3333 0.2428; neighbours 3 Mo at 2.43 Å
S ×1 at 0.6667 0.3333 0.6075; neighbours 3 W at 2.43 Å
Volume 159.1 Å³ per formula unit, formation energy -0.632 eV/atom

---

LiBeH3
Space group P2_1/c (No. 14), 60 atoms in the conventional cell
Cell: a = 5.988 Å, b = 6.140 Å, c = 13.104 Å, β = 97.05 °
Li ×4 at 0.2573 0.1192 0.9052; neighbours 6 H at 1.85–2.27 Å
Li ×4 at 0.4870 0.6197 0.2479; neighbours 7 H at 1.92–2.30 Å
Li ×4 at 0.7534 0.1272 0.6012; neighbours 6 H at 1.89–2.14 Å
Be ×4 at 0.2695 0.4064 0.0872; neighbours 4 H at 1.41–1.44 Å
Be ×4 at 0.7277 0.1646 0.9093; neighbours 4 H at 1.39–1.43 Å
Be ×4 at 0.9392 0.6187 0.3112; neighbours 4 H at 1.41–1.44 Å
H ×4 at 0.2068 0.1183 0.2822; neighbours 1 Be at 1.41 Å, 3 Li at 1.92–2.27 Å
H ×4 at 0.2048 0.8797 0.6119; neighbours 2 Be at 1.42 Å, 1 Li at 2.30 Å
H ×4 at 0.0770 0.3030 0.1216; neighbours 2 Be at 1.44 Å, 1 Li at 1.97 Å
H ×4 at 0.4711 0.3579 0.1513; neighbours 1 Be at 1.41 Å, 3 Li at 1.89–2.04 Å
H ×4 at 0.8255 0.3794 0.6966; neighbours 1 Be at 1.42 Å, 3 Li at 2.00–2.09 Å
H ×4 at 0.4714 0.6206 0.6574; neighbours 1 Be at 1.42 Å, 3 Li at 1.91–1.98 Å
H ×4 at 0.7051 0.3729 0.5119; neighbours 1 Be at 1.39 Å, 2 Li at 1.86–1.91 Å
H ×4 at 0.2746 0.3745 0.9813; neighbours 1 Be at 1.41 Å, 2 Li at 1.85–1.89 Å
H ×4 at 0.0746 0.5640 0.6210; neighbours 2 Be at 1.43 Å, 1 Li at 2.00 Å
Volume 39.8 Å³ per formula unit, formation energy -0.296 eV/atom

---

BaSrDyNbO6
Space group P-1 (No. 2), 20 atoms in the conventional cell
Cell: a = 5.893 Å, b = 5.897 Å, c = 8.325 Å, α = 89.89 °, β = 89.80 °, γ = 89.59 °
Ba ×2 at 0.5123 0.5049 0.7501; neighbours 12 O at 2.72–3.46 Å
Sr ×2 at 0.0189 0.0010 0.7495; neighbours 12 O at 2.56–3.34 Å
Dy ×1 at 0.5000 0.0000 0.0000; neighbours 6 O at 2.23–2.25 Å
Dy ×1 at 0.0000 0.5000 0.5000; neighbours 6 O at 2.23–2.25 Å
Nb ×1 at 0.0000 0.5000 0.0000; neighbours 6 O at 1.98 Å
Nb ×1 at 0.5000 0.0000 0.5000; neighbours 6 O at 1.98–2.00 Å
O ×2 at 0.2060 0.2369 0.0441; neighbours 1 Nb at 2.00 Å, 1 Dy at 2.25 Å, 2 Sr at 2.58–3.04 Å, 2 Ba at 2.84–3.43 Å
O ×2 at 0.7079 0.2624 0.4872; neighbours 1 Nb at 1.98 Å, 1 Dy at 2.23 Å, 2 Ba at 2.73–2.85 Å, 2 Sr at 2.97–3.24 Å
O ×2 at 0.7391 0.2902 0.0160; neighbours 1 Nb at 1.98 Å, 1 Dy at 2.23 Å, 2 Ba at 2.72–2.88 Å, 2 Sr at 2.96–3.24 Å
O ×2 at 0.2327 0.2019 0.4570; neighbours 1 Nb at 2.00 Å, 1 Dy at 2.25 Å, 2 Sr at 2.58–2.99 Å, 2 Ba at 2.87–3.46 Å
O ×2 at 0.0212 0.4353 0.7652; neighbours 1 Nb at 2.00 Å, 1 Dy at 2.24 Å, 2 Sr at 2.56–3.34 Å, 2 Ba at 2.93–3.03 Å
O ×2 at 0.4570 0.0476 0.7349; neighbours 1 Nb at 1.99 Å, 1 Dy at 2.24 Å, 2 Sr at 2.60–3.32 Å, 2 Ba at 2.72–3.22 Å
Volume 144.7 Å³ per formula unit, formation energy -3.418 eV/atom

---

MgHo2Se4
Space group Pnma (No. 62), 28 atoms in the conventional cell
Cell: a = 8.092 Å, b = 7.538 Å, c = 11.798 Å
Ho ×4 at 0.0618 0.2500 0.3146; neighbours 7 Se at 2.80–3.15 Å
Ho ×4 at 0.0588 0.7500 0.0200; neighbours 6 Se at 2.66–2.94 Å
Mg ×4 at 0.1763 0.7500 0.3988; neighbours 4 Se at 2.43–2.58 Å
Se ×8 at 0.1261 0.9972 0.8394; neighbours 1 Mg at 2.58 Å, 4 Ho at 2.88–3.15 Å
Se ×4 at 0.8845 0.7500 0.4470; neighbours 1 Mg at 2.43 Å, 2 Ho at 2.66–2.85 Å
Se ×4 at 0.2350 0.2500 0.1072; neighbours 1 Mg at 2.56 Å, 3 Ho at 2.80–2.82 Å
Volume 179.9 Å³ per formula unit, formation energy -1.734 eV/atom

---

ZrVCr
Space group Imma (No. 74), 12 atoms in the conventional cell
Cell: a = 5.028 Å, b = 5.267 Å, c = 7.262 Å
Zr ×4 at 0.5000 0.7500 0.8764; neighbours 6 V at 2.98–3.03 Å, 6 Cr at 2.99–3.06 Å, 4 Zr at 3.11–3.19 Å
V ×4 at 0.0000 0.0000 0.0000; neighbours 4 Cr at 2.57 Å, 2 V at 2.63 Å, 6 Zr at 2.98–3.03 Å
Cr ×4 at 0.7500 0.7500 0.2500; neighbours 2 Cr at 2.51 Å, 4 V at 2.57 Å, 6 Zr at 2.99–3.06 Å
Volume 48.1 Å³ per formula unit, formation energy -0.036 eV/atom

---

Cs2BeF4
Space group Pnma (No. 62), 28 atoms in the conventional cell
Cell: a = 8.070 Å, b = 6.079 Å, c = 10.617 Å
Cs ×4 at 0.0150 0.2500 0.1879; neighbours 9 F at 2.95–3.22 Å
Cs ×4 at 0.1635 0.7500 0.4052; neighbours 11 F at 3.08–3.45 Å
Be ×4 at 0.2563 0.2500 0.5838; neighbours 4 F at 1.55 Å
F ×4 at 0.0524 0.7500 0.0916; neighbours 1 Be at 1.55 Å, 5 Cs at 3.02–3.45 Å
F ×4 at 0.6944 0.2500 0.0552; neighbours 1 Be at 1.56 Å, 5 Cs at 2.95–3.30 Å
F ×8 at 0.8130 0.9585 0.3504; neighbours 1 Be at 1.55 Å, 5 Cs at 2.96–3.23 Å
Volume 130.2 Å³ per formula unit, formation energy -3.356 eV/atom

---

Eu2Se3
Space group Fddd (No. 70), 80 atoms in the conventional cell, origin choice 2
Cell: a = 8.326 Å, b = 11.621 Å, c = 24.743 Å
Eu ×16 at 0.1250 0.1250 0.2095; neighbours 6 Se at 2.87–2.90 Å
Eu ×16 at 0.1250 0.6250 0.3712; neighbours 6 Se at 2.88–2.91 Å
Se ×16 at 0.3640 0.1250 0.1250; neighbours 4 Eu at 2.89–2.91 Å
Se ×32 at 0.8850 0.1281 0.2945; neighbours 4 Eu at 2.87–2.90 Å
Volume 149.6 Å³ per formula unit, formation energy -1.749 eV/atom

---

Cs2RbNbF6
Space group C2/m (No. 12), 20 atoms in the conventional cell
Cell: a = 9.275 Å, b = 9.447 Å, c = 6.564 Å, β = 134.07 °
Cs ×4 at 0.0000 0.7529 0.5000; neighbours 12 F at 3.02–3.66 Å
Rb ×2 at 0.0000 0.5000 0.0000; neighbours 6 F at 2.66 Å
Nb ×2 at 0.5000 0.5000 0.0000; neighbours 6 F at 2.05–2.13 Å
F ×4 at 0.2377 0.5000 0.9065; neighbours 1 Nb at 2.05 Å, 1 Rb at 2.67 Å, 4 Cs at 3.08–3.66 Å
F ×4 at 0.0000 0.7824 0.0000; neighbours 1 Nb at 2.06 Å, 1 Rb at 2.67 Å, 4 Cs at 3.29–3.35 Å
F ×4 at 0.3231 0.5000 0.5557; neighbours 1 Nb at 2.13 Å, 1 Rb at 2.66 Å, 4 Cs at 3.02–3.65 Å
Volume 206.6 Å³ per formula unit, formation energy -3.002 eV/atom

* * *

### La3Rh4Sn13
Space group I4_132 (No. 214), 320 atoms in the conventional cell
Cell: a = 19.407 Å
La ×24 at 0.7506 0.9994 0.3750
La ×24 at 0.2504 0.9996 0.6250
Sn ×48 at 0.5973 0.7498 0.6745
Sn ×16 at 0.0009 0.9991 0.4991
Sn ×48 at 0.8272 0.0955 0.7500
Sn ×48 at 0.1126 0.7500 0.6779
Sn ×48 at 0.9150 0.2501 0.3313
Rh ×24 at 0.3749 0.1249 0.3750
Rh ×24 at 0.8750 0.6249 0.1251
Rh ×8 at 0.8750 0.8750 0.8750
Rh ×8 at 0.3750 0.8750 0.6250
Volume 456.8 Å³ per formula unit, formation energy -0.694 eV/atom

### Ba2MgB6O12
Space group R-3 (No. 148), 63 atoms in the conventional cell
Cell: a = 7.040 Å, c = 16.483 Å
Ba ×6 at 0.6667 0.3333 0.1215
Mg ×3 at 0.3333 0.6667 0.6667
B ×18 at 0.8917 0.5025 0.7450
O ×18 at 0.3360 0.4327 0.7463
O ×18 at 0.7197 0.5495 0.7447
Volume 235.8 Å³ per formula unit, formation energy -2.994 eV/atom
Same arrangement of atoms: Ba2CoB6O12

### ZnCoF5
Space group C2/c (No. 15), 28 atoms in the conventional cell
Cell: a = 8.406 Å, b = 6.076 Å, c = 7.339 Å, β = 116.35 °
Zn ×4 at 0.0000 0.5311 0.7500
Co ×4 at 0.5000 0.5000 0.0000
F ×4 at 0.5000 0.6191 0.2500
F ×8 at 0.7606 0.9562 0.3654
F ×8 at 0.4700 0.1953 0.0404
Volume 84.0 Å³ per formula unit, formation energy -2.273 eV/atom

### Er2CuAs3
Space group Cm (No. 8), 12 atoms in the conventional cell
Cell: a = 7.201 Å, b = 4.123 Å, c = 9.027 Å, β = 98.95 °
Er ×2 at 0.4773 0.5000 0.7967
Er ×2 at 0.0634 0.0000 0.1880
Cu ×2 at 0.2572 0.0000 0.5770
As ×2 at 0.4199 0.0000 0.3488
As ×2 at 0.0962 0.5000 0.6038
As ×2 at 0.1876 0.5000 0.9857
Volume 132.4 Å³ per formula unit, formation energy -0.960 eV/atom

### Na2NiSn
Space group P4/mmm (No. 123), 4 atoms in the conventional cell
Cell: a = 3.960 Å, c = 5.041 Å
Na ×2 at 0.0000 0.5000 0.0000
Ni ×1 at 0.0000 0.0000 0.5000
Sn ×1 at 0.5000 0.5000 0.5000
Volume 79.1 Å³ per formula unit, formation energy 0.120 eV/atom

### VCrC
Space group P2_12_12 (No. 18), 12 atoms in the conventional cell
Cell: a = 4.428 Å, b = 4.957 Å, c = 5.676 Å
V ×4 at 0.2651 0.8245 0.6384
Cr ×4 at 0.7453 0.6728 0.8687
C ×2 at 0.0000 0.0000 0.8815
C ×2 at 0.0000 0.5000 0.6272
Volume 31.1 Å³ per formula unit, formation energy -0.310 eV/atom